Reaction energies between solids at 0 K (calculated)

Rb2O + CdS → Rb2S + CdO   -1.34 ± 0.11 eV
6 KBr + Sc2S3 → 3 K2S + 2 ScBr3   9.11 ± 0.4 eV
2 KBr + MgS → K2S + MgBr2   2.44 ± 0.14 eV
Li2Te + ZnSe → Li2Se + ZnTe   -0.12 ± 0.15 eV
2 Rb2O + ZrCl4 → 4 RbCl + ZrO2   -12.52 ± 0.18 eV
KI + CsF → KF + CsI   -0.33 ± 0.03 eV

* * *

2 ZnCl2 + ZrS2 → 2 ZnS + ZrCl4
Formation energies (kcal/mol): ZnCl2 -100; ZrS2 -121; ZnS -48; ZrCl4 -236.
ΔE = 2×(-48) + 1×(-236) − 2×(-100) − 1×(-121) = -11 ± 5 kcal/mol

3 Rb2O + 2 NdF3 → 6 RbF + Nd2O3
Formation energies (kcal/mol): Rb2O -77; NdF3 -406; RbF -133; Nd2O3 -432.
ΔE = 6×(-133) + 1×(-432) − 3×(-77) − 2×(-406) = -187 ± 7 kcal/mol

3 MgO + 2 GaBr3 → 3 MgBr2 + Ga2O3
Formation energies (kcal/mol): MgO -144.29; GaBr3 -89.24; MgBr2 -122.37; Ga2O3 -262.62.
ΔE = 3×(-122.37) + 1×(-262.62) − 3×(-144.29) − 2×(-89.24) ≈ -18 ± 5 kcal/mol

MgS + SrF2 → MgF2 + SrS
Formation energies (kcal/mol): MgS -81; SrF2 -294; MgF2 -269; SrS -115.
ΔE = 1×(-269) + 1×(-115) − 1×(-81) − 1×(-294) = -9 ± 3 kcal/mol

2 Lu2Se3 + Hf3N4 → 4 LuN + 3 HfSe2
Formation energies (kcal/mol): Lu2Se3 -244.4; Hf3N4 -284.7; LuN -92.4; HfSe2 -106.2.
ΔE = 4×(-92.4) + 3×(-106.2) − 2×(-244.4) − 1×(-284.7) ≈ 85 ± 13 kcal/mol

Rb2S + 2 AgBr → 2 RbBr + Ag2S
Formation energies (kcal/mol): Rb2S -83.8; AgBr -22.4; RbBr -92.9; Ag2S -7.1.
ΔE = 2×(-92.9) + 1×(-7.1) − 1×(-83.8) − 2×(-22.4) ≈ -64 ± 4 kcal/mol

* * *

2 K3N + 3 BeBr2 → 6 KBr + Be3N2   -533 ± 13 kcal/mol
4 LuCl3 + 3 ZrTe2 → 2 Lu2Te3 + 3 ZrCl4   52 ± 17 kcal/mol
Nd2S3 + Lu2Te3 → Nd2Te3 + Lu2S3   -7 ± 7 kcal/mol
3 BeTe + 2 AlI3 → 3 BeI2 + Al2Te3   6 ± 10 kcal/mol
Ga2S3 + Gd2Te3 → Ga2Te3 + Gd2S3   -34 ± 7 kcal/mol
BeS + CdCl2 → BeCl2 + CdS   -1 ± 3 kcal/mol
BeBr2 + BaF2 → BeF2 + BaBr2   -51 ± 1 kcal/mol
Sc2O3 + 2 YN → 2 ScN + Y2O3   -20 ± 7 kcal/mol

* * *

2 K3N + Lu2O3 ⟶ 3 K2O + 2 LuN   -278 ± 40 kJ/mol
3 AgI + ScN ⟶ Ag3N + ScI3   416 ± 30 kJ/mol
3 BaS + 2 GdCl3 ⟶ 3 BaCl2 + Gd2S3   -299 ± 30 kJ/mol
2 CsF + BaCl2 ⟶ 2 CsCl + BaF2   -126 ± 5 kJ/mol
3 LiBr + YCl3 ⟶ 3 LiCl + YBr3   -12 ± 7 kJ/mol
K3N + LuI3 ⟶ 3 KI + LuN   -1001 ± 30 kJ/mol
YF3 + LuI3 ⟶ YI3 + LuF3   -23 ± 6 kJ/mol
3 MgI2 + 2 LaCl3 ⟶ 3 MgCl2 + 2 LaI3   -24 ± 12 kJ/mol
6 AgCl + Y2S3 ⟶ 3 Ag2S + 2 YCl3   -185 ± 40 kJ/mol
Be3N2 + Al2Se3 ⟶ 3 BeSe + 2 AlN   -129 ± 30 kJ/mol

* * *

2 AlF3 + La2O3 ⟶ Al2O3 + 2 LaF3   -3.23 ± 0.2 eV
6 RbF + La2Te3 ⟶ 3 Rb2Te + 2 LaF3   -2.49 ± 0.5 eV
3 SrBr2 + Sc2Se3 ⟶ 3 SrSe + 2 ScBr3   2.90 ± 0.4 eV
Sc2Te3 + 2 LuCl3 ⟶ 2 ScCl3 + Lu2Te3   -0.69 ± 0.4 eV
3 Na2S + 2 ScF3 ⟶ 6 NaF + Sc2S3   -1.10 ± 0.4 eV
2 Li2Te + ZrS2 ⟶ 2 Li2S + ZrTe2   0.09 ± 0.3 eV

* * *

3 CaO + 2 YBr3 -> 3 CaBr2 + Y2O3   -3.79 ± 0.2 eV
NaBr + KCl -> NaCl + KBr   -0.08 ± 0.03 eV